# Relaxed crystal structures (calculated, from a machine-learned potential, ±1.2 kcal/mol per atom)

### Lu2RuCu
Space group Fm-3m (No. 225), 16 atoms in the conventional cell
Cell: a = 6.671 Å
Lu ×8 at 0.7500 0.7500 0.2500; neighbours 4 Ru at 2.89 Å, 4 Cu at 2.89 Å, 6 Lu at 3.34 Å
Cu ×4 at 0.5000 0.5000 0.5000; neighbours 8 Lu at 2.89 Å, 6 Ru at 3.34 Å
Ru ×4 at 0.5000 0.5000 0.0000; neighbours 8 Lu at 2.89 Å, 6 Cu at 3.34 Å
Volume 74.2 Å³ per formula unit, formation energy -35 kcal/mol

---

### InAs
Space group Fm-3m (No. 225), 8 atoms in the conventional cell
Cell: a = 5.638 Å
In ×4 at 0.0000 0.0000 0.0000; neighbours 6 As at 2.82 Å
As ×4 at 0.0000 0.0000 0.5000; neighbours 6 In at 2.82 Å
Volume 44.8 Å³ per formula unit, formation energy -5 kcal/mol

---

### Pr2ZnIn
Space group Fm-3m (No. 225), 16 atoms in the conventional cell
Cell: a = 7.532 Å
Pr ×8 at 0.7500 0.2500 0.7500; neighbours 4 Zn at 3.26 Å, 4 In at 3.26 Å, 6 Pr at 3.77 Å
Zn ×4 at 0.0000 0.5000 0.5000; neighbours 8 Pr at 3.26 Å
In ×4 at 0.5000 0.0000 0.0000; neighbours 8 Pr at 3.26 Å
Volume 106.8 Å³ per formula unit, formation energy -44 kcal/mol

---

### Li2TiB2O6
Space group P1 (No. 1), 44 atoms in the conventional cell
Cell: a = 5.111 Å, b = 8.628 Å, c = 9.688 Å, α = 89.78 °, β = 87.62 °, γ = 89.19 °
Li ×1 at 0.3106 0.5335 0.5950; neighbours 4 O at 1.93–2.08 Å
Li ×1 at 0.3731 0.5487 0.1696; neighbours 5 O at 1.89–2.35 Å
Li ×1 at 0.6155 0.4492 0.8467; neighbours 5 O at 1.89–2.24 Å
Li ×1 at 0.6866 0.4617 0.3878; neighbours 5 O at 1.95–2.35 Å
Li ×1 at 0.6927 0.1323 0.8820; neighbours 5 O at 2.02–2.19 Å
Li ×1 at 0.8514 0.9533 0.1151; neighbours 5 O at 1.91–2.33 Å
Li ×1 at 0.8120 0.6407 0.6236; neighbours 5 O at 1.95–2.13 Å
Li ×1 at 0.8840 0.9568 0.6576; neighbours 5 O at 1.91–2.32 Å
Ti ×1 at 0.1175 0.7166 0.8826; neighbours 6 O at 1.84–2.11 Å
Ti ×1 at 0.3753 0.2037 0.6277; neighbours 6 O at 1.83–2.33 Å
Ti ×1 at 0.5936 0.8035 0.3702; neighbours 6 O at 1.81–2.18 Å
Ti ×1 at 0.9003 0.2859 0.1248; neighbours 6 O at 1.90–2.04 Å
B ×1 at 0.1533 0.6951 0.3893; neighbours 3 O at 1.37–1.39 Å
B ×1 at 0.1636 0.3601 0.8681; neighbours 3 O at 1.38–1.39 Å
B ×1 at 0.3426 0.1933 0.1066; neighbours 3 O at 1.37–1.40 Å
B ×1 at 0.3357 0.8533 0.6315; neighbours 3 O at 1.38 Å
B ×1 at 0.6600 0.1504 0.3674; neighbours 3 O at 1.36 Å
B ×1 at 0.6622 0.7990 0.8715; neighbours 3 O at 1.35–1.38 Å
B ×1 at 0.8362 0.6436 0.1344; neighbours 3 O at 1.36–1.38 Å
B ×1 at 0.8327 0.3133 0.6283; neighbours 3 O at 1.36–1.39 Å
O ×1 at 0.0756 0.6856 0.0768; neighbours 1 B at 1.38 Å, 1 Ti at 1.90 Å, 1 Li at 2.14 Å
O ×1 at 0.0903 0.3509 0.6133; neighbours 1 B at 1.36 Å, 1 Ti at 1.93 Å, 1 Li at 1.95 Å
O ×1 at 0.1261 0.1017 0.1071; neighbours 1 B at 1.37 Å, 1 Li at 1.91 Å, 1 Ti at 1.95 Å
O ×1 at 0.2561 0.0058 0.6490; neighbours 1 B at 1.38 Å, 1 Ti at 1.83 Å, 1 Li at 1.95 Å
O ×1 at 0.1565 0.7400 0.6660; neighbours 1 B at 1.38 Å, 3 Li at 2.03–2.32 Å, 1 Ti at 2.11 Å
O ×1 at 0.2628 0.3478 0.1258; neighbours 1 B at 1.40 Å, 1 Li at 1.89 Å, 1 Ti at 1.94 Å
O ×1 at 0.2352 0.8470 0.3742; neighbours 1 B at 1.39 Å, 1 Ti at 1.86 Å
O ×1 at 0.3568 0.2547 0.8290; neighbours 1 B at 1.38 Å, 1 Ti at 2.00 Å, 2 Li at 2.08–2.16 Å
O ×1 at 0.2376 0.5143 0.8546; neighbours 1 B at 1.39 Å, 1 Ti at 1.86 Å, 1 Li at 2.00 Å
O ×1 at 0.3644 0.5932 0.3873; neighbours 1 B at 1.38 Å, 3 Li at 1.99–2.14 Å, 1 Ti at 2.18 Å
O ×1 at 0.4380 0.1945 0.4407; neighbours 1 B at 1.36 Å, 1 Ti at 1.83 Å
O ×1 at 0.4071 0.8398 0.8865; neighbours 1 B at 1.35 Å, 1 Ti at 1.84 Å
O ×1 at 0.6007 0.1509 0.0865; neighbours 1 B at 1.37 Å, 1 Ti at 1.98 Å, 2 Li at 2.02–2.14 Å
O ×1 at 0.5852 0.8171 0.5812; neighbours 1 B at 1.38 Å, 2 Li at 1.95–2.12 Å, 1 Ti at 2.05 Å
O ×1 at 0.6371 0.4220 0.6163; neighbours 1 B at 1.37 Å, 4 Li at 1.93–2.24 Å, 1 Ti at 2.33 Å
O ×1 at 0.7607 0.4941 0.1489; neighbours 1 B at 1.36 Å, 1 Ti at 1.94 Å, 2 Li at 2.03–2.35 Å
O ×1 at 0.6622 0.7583 0.1771; neighbours 1 B at 1.37 Å, 1 Ti at 1.93 Å, 2 Li at 2.03–2.35 Å
O ×1 at 0.7487 0.1640 0.6585; neighbours 1 B at 1.39 Å, 2 Li at 1.91–2.19 Å, 1 Ti at 1.97 Å
O ×1 at 0.7536 0.6511 0.8426; neighbours 1 B at 1.38 Å, 2 Li at 1.89–2.13 Å, 1 Ti at 2.01 Å
O ×1 at 0.8204 0.2640 0.3169; neighbours 1 B at 1.36 Å, 1 Ti at 1.90 Å, 1 Li at 1.95 Å
O ×1 at 0.7200 0.9973 0.3450; neighbours 1 B at 1.37 Å, 1 Ti at 1.81 Å, 1 Li at 2.33 Å
O ×1 at 0.8598 0.9036 0.8829; neighbours 1 B at 1.37 Å, 1 Ti at 2.07 Å, 3 Li at 2.14–2.29 Å
O ×1 at 0.8967 0.6551 0.4078; neighbours 1 B at 1.37 Å, 2 Li at 2.01–2.12 Å, 1 Ti at 2.04 Å
O ×1 at 0.9164 0.3208 0.9164; neighbours 1 B at 1.38 Å, 2 Li at 2.02–2.04 Å, 1 Ti at 2.04 Å
Volume 106.7 Å³ per formula unit, formation energy -697 kcal/mol

---

### CaEuHfTiO6
Space group F-43m (No. 216), 40 atoms in the conventional cell
Cell: a = 7.948 Å
Ca ×4 at 0.7500 0.2500 0.7500; neighbours 12 O at 2.81 Å
Eu ×4 at 0.7500 0.2500 0.2500; neighbours 12 O at 2.81 Å
Hf ×4 at 0.5000 0.5000 0.5000; neighbours 6 O at 2.04 Å
Ti ×4 at 0.0000 0.0000 0.0000; neighbours 6 O at 1.93 Å
O ×24 at 0.2568 0.5000 0.0000; neighbours 1 Ti at 1.93 Å, 1 Hf at 2.04 Å, 2 Eu at 2.81 Å, 2 Ca at 2.81 Å
Volume 125.5 Å³ per formula unit, formation energy -809 kcal/mol

---

### Fe3AlB
Space group Pm-3m (No. 221), 5 atoms in the conventional cell
Cell: a = 3.828 Å
Al ×1 at 0.0000 0.0000 0.0000; neighbours 12 Fe at 2.71 Å
Fe ×3 at 0.0000 0.5000 0.5000; neighbours 2 B at 1.91 Å, 8 Fe at 2.71 Å, 4 Al at 2.71 Å
B ×1 at 0.5000 0.5000 0.5000; neighbours 6 Fe at 1.91 Å
Volume 56.1 Å³ per formula unit, formation energy -5 kcal/mol

---

### Sr2Co2O5
Space group P1 (No. 1), 9 atoms in the conventional cell
Cell: a = 5.072 Å, b = 5.125 Å, c = 6.063 Å, α = 113.49 °, β = 111.36 °, γ = 94.39 °
Sr ×1 at 0.2211 0.3261 0.1567; neighbours 7 O at 2.48–2.78 Å
Sr ×1 at 0.6808 0.7786 0.0321; neighbours 7 O at 2.40–2.94 Å
Co ×1 at 0.9998 0.5221 0.6381; neighbours 4 O at 1.84–1.88 Å
Co ×1 at 0.4033 0.1094 0.6264; neighbours 4 O at 1.82–1.86 Å
O ×1 at 0.1730 0.7293 0.0049; neighbours 1 Co at 1.84 Å, 4 Sr at 2.51–2.78 Å
O ×1 at 0.2100 0.7497 0.5548; neighbours 2 Co at 1.82–1.85 Å, 2 Sr at 2.55–2.94 Å
O ×1 at 0.6138 0.3689 0.5688; neighbours 2 Co at 1.86–1.88 Å, 2 Sr at 2.48–2.63 Å
O ×1 at 0.6410 0.2464 0.9799; neighbours 1 Co at 1.82 Å, 4 Sr at 2.55–2.70 Å
O ×1 at 0.0573 0.1694 0.4382; neighbours 2 Co at 1.84 Å, 2 Sr at 2.40–2.50 Å
Volume 130.0 Å³ per formula unit, formation energy -408 kcal/mol

---

### NiPd
Space group R-3m (No. 166), 6 atoms in the conventional cell
Cell: a = 2.668 Å, c = 12.546 Å
Ni ×3 at 0.3333 0.6667 0.6667; neighbours 6 Pd at 2.60 Å, 6 Ni at 2.67 Å
Pd ×3 at 0.0000 0.0000 0.5000; neighbours 6 Ni at 2.60 Å, 6 Pd at 2.67 Å
Volume 25.8 Å³ per formula unit, formation energy 1 kcal/mol


# Relaxed crystal structure (±0.7 kcal/mol per atom)

CuCrSnSe4
Space group Imma (No. 74), 28 atoms in the conventional cell
Cell: a = 7.459 Å, b = 7.628 Å, c = 10.628 Å
Cr ×4 at 0.2500 0.2500 0.2500
Cu ×4 at 0.0000 0.7500 0.1360
Sn ×4 at 0.5000 0.5000 0.0000
Se ×8 at 0.2481 0.7500 0.9884
Se ×8 at 0.0000 0.4777 0.2505
Volume 151.2 Å³ per formula unit, formation energy -92 kcal/mol